## Lowest-energy products of mixtures of solids, 0 K (computed, from a machine-learned potential)

NiI2 + Hg2I2: no products of lower energy found
BN + HoN: no products of lower energy found
HfCl4 + PrCl3: no products of lower energy found
Lu2S3 + 3 Ca = 2 Lu + 3 CaS   -298 ± 30 kJ/mol
PCl5 + BiCl3: no products of lower energy found
15 TlF + 3 V = 9 Tl + VF3 + 2 Tl3VF6   -784 ± 60 kJ/mol
As2O3 + 3 Sr = 2 As + 3 SrO   -1114 ± 15 kJ/mol
Al2Te3 + PuTe2: no products of lower energy found
TbCl3 + FeCl3: no products of lower energy found
ZrBr4 + SrBr2: no products of lower energy found

* * *

NiI2 + NaI: no products of lower energy found
CaTe + Pr: no products of lower energy found
NiO + Rh: no products of lower energy found
4 TlBr3 + 3 Th ⟶ 4 Tl + 3 ThBr4   −21.05 ± 0.4 eV
PmI3 + AlI3: no products of lower energy found
NbCl5 + RhCl3: no products of lower energy found
TmBr3 + 3 NaBr ⟶ Na3TmBr6   −0.35 ± 0.07 eV
EuCl2 + Tc: no products of lower energy found
BeBr2 + ZnBr2: no products of lower energy found
TbCl3 + SbCl3: no products of lower energy found

* * *

NiI2 + GaI3: no products of lower energy found
GdBr3 + Ta: no products of lower energy found
2 Rb2Te + WTe2 -> W + 4 RbTe   -13 ± 8 kcal/mol
2 CoF2 + Zr -> 2 Co + ZrF4   -137 ± 3 kcal/mol

* * *

3 NiI2 + 2 Tb = 3 Ni + 2 TbI3
Formation energies (kcal/mol): NiI2 -23.4; Tb 0.0; Ni 0.0; TbI3 -138.5.
ΔE = 3×(0.0) + 2×(-138.5) − 3×(-23.4) − 2×(0.0) ≈ -207 ± 5 kcal/mol

PdI2 + HfI4: no products of lower energy found

Cs2Se + CaSe: no products of lower energy found

La2Se3 + U = 2 LaSe + USe
Formation energies (kcal/mol): La2Se3 -265.5; U 0.0; LaSe -102.0; USe -67.1.
ΔE = 2×(-102.0) + 1×(-67.1) − 1×(-265.5) − 1×(0.0) ≈ -6 ± 5 kcal/mol

ReCl4 + 2 SnCl2 = Re + 2 SnCl4
Formation energies (kcal/mol): ReCl4 -82; SnCl2 -80; Re 0; SnCl4 -131.
ΔE = 1×(0) + 2×(-131) − 1×(-82) − 2×(-80) = -20 ± 5 kcal/mol

Sm2Se3 + Sn: no products of lower energy found

* * *

## Q4I2O, Q = Na, K and Rb, space group I4/mmm (No. 139) (±0.03 eV/atom)

compound,a (Å),c (Å),volume per formula unit (Å³),energy of formation (eV/atom)
Na4I2O,4.621,15.839,169.1,-1.497
K4I2O,5.217,17.304,235.5,-1.527
Rb4I2O,5.475,17.989,269.6,-1.504

* * *

## Crystal structures

### Sb8I2O11
Space group P1 (No. 1), 21 atoms in the conventional cell
Cell: a = 4.144 Å, b = 9.773 Å, c = 10.306 Å, α = 106.77 °, β = 90.86 °, γ = 100.31 °
Sb ×1 at 0.7527 0.4589 0.8227; neighbours 4 O at 1.98–2.23 Å
Sb ×1 at 0.2774 0.5309 0.1578; neighbours 4 O at 2.00–2.31 Å
Sb ×1 at 0.5347 0.0119 0.7480; neighbours 4 O at 1.97–2.19 Å
Sb ×1 at 0.5442 0.0163 0.3102; neighbours 2 O at 1.95–1.99 Å, 2 I at 3.12–3.32 Å
Sb ×1 at 0.8229 0.8219 0.9727; neighbours 3 O at 1.96–2.20 Å
Sb ×1 at 0.1206 0.1715 0.0072; neighbours 4 O at 1.97–2.25 Å
Sb ×1 at 0.3274 0.6271 0.6601; neighbours 4 O at 1.97–2.22 Å
Sb ×1 at 0.7124 0.3957 0.3436; neighbours 4 O at 1.98–2.21 Å
I ×1 at 0.8977 0.7907 0.4432
I ×1 at 0.0973 0.2081 0.5299; neighbours 2 Sb at 3.12–3.32 Å
O ×1 at 0.4620 0.8223 0.8140; neighbours 3 Sb at 2.08–2.20 Å
O ×1 at 0.6143 0.1831 0.2396; neighbours 2 Sb at 1.95–2.01 Å
O ×1 at 0.7745 0.6248 0.9888; neighbours 2 Sb at 1.96–1.98 Å
O ×1 at 0.1854 0.3674 0.9848; neighbours 2 Sb at 1.97–2.00 Å
O ×1 at 0.5411 0.8833 0.1224; neighbours 2 Sb at 1.97–1.99 Å
O ×1 at 0.5919 0.1467 0.9343; neighbours 3 Sb at 1.97–2.25 Å
O ×1 at 0.2669 0.5173 0.7938; neighbours 3 Sb at 1.97–2.23 Å
O ×1 at 0.7222 0.4617 0.1787; neighbours 3 Sb at 1.98–2.31 Å
O ×1 at 0.0421 0.0423 0.8102; neighbours 3 Sb at 2.04–2.19 Å
O ×1 at 0.8086 0.6074 0.7144; neighbours 3 Sb at 2.06–2.22 Å
O ×1 at 0.2045 0.4083 0.2871; neighbours 3 Sb at 2.03–2.21 Å
Volume 392.2 Å³ per formula unit, formation energy −1.264 eV/atom

### ScIO
Space group C2/m (No. 12), 24 atoms in the conventional cell
Cell: a = 19.194 Å, b = 3.840 Å, c = 7.175 Å, β = 93.78 °
Sc ×4 at 0.2995 0.0000 0.3852; neighbours 4 O at 2.09–2.12 Å, 4 I at 2.88–3.78 Å
Sc ×4 at 0.1996 0.5000 0.1171; neighbours 4 O at 2.06–2.10 Å, 3 I at 2.89–3.23 Å
I ×4 at 0.1020 0.0000 0.3499; neighbours 5 Sc at 3.23–3.78 Å
I ×4 at 0.4174 0.0000 0.1576; neighbours 2 Sc at 2.88 Å
O ×4 at 0.2445 0.0000 0.6276; neighbours 4 Sc at 2.06–2.10 Å
O ×4 at 0.2559 0.5000 0.8796; neighbours 4 Sc at 2.08–2.12 Å
Volume 66.0 Å³ per formula unit, formation energy −2.871 eV/atom

* * *

## Lowest-energy products of mixtures of solids, 0 K

2 PI3 + 3 Pd → I2 + 2 PdI2 + PdP2   -2.54 ± 0.2 eV
PtTe2 + Gd2Te3: no products of lower energy found
BaBr2 + Co: no products of lower energy found
3 TlI3 + 2 Rh → 2 RhI3 + 3 TlI   -2.48 ± 0.3 eV

* * *

## Iodides of P (±0.03 eV per atom of the compound)

compound  I per P  formation energy per P (eV)  formation energy per I (eV)
PI2       2.00     -0.24                        -0.12
PI3       3.00     -0.24                        -0.08

* * *

## Lowest-energy products of mixtures of solids, 0 K

PI3 + KI: no products of lower energy found
PbSe + Np2Se5: no products of lower energy found
Sm2Se3 + Np → NpSe + 2 SmSe   -33 ± 5 kcal/mol
AsCl5 + CCl4: no products of lower energy found

* * *

## Reaction energies between solids at 0 K

2 PI3 + AlI3 ⟶ AlP2I9
Formation energies (kJ/mol): PI3 -23; AlI3 -303; AlP2I9 -378.
ΔE = 1×(-378) − 2×(-23) − 1×(-303) = -29 ± 8 kJ/mol

3 HgSe + Rb2Se ⟶ Rb2Hg3Se4
Formation energies (kJ/mol): HgSe -53; Rb2Se -362; Rb2Hg3Se4 -628.
ΔE = 1×(-628) − 3×(-53) − 1×(-362) = -107 ± 30 kJ/mol

3 CrO3 + Rb2O ⟶ Rb2Cr3O10
Formation energies (kJ/mol): CrO3 -586.6; Rb2O -324.0; Rb2Cr3O10 -2658.7.
ΔE = 1×(-2658.7) − 3×(-586.6) − 1×(-324.0) ≈ -575 ± 20 kJ/mol